Crystal structures (calculated, from a machine-learned potential, ±0.04 eV per atom)

U3Se5
Space group Pnma (No. 62), 32 atoms in the conventional cell
Cell: a = 12.294 Å, b = 8.319 Å, c = 7.743 Å
U ×8; neighbours 8 Se at 2.95–3.15 Å
U ×4; neighbours 8 Se at 2.79–3.81 Å
Se ×8; neighbours 4 U at 2.79–2.97 Å
Se ×4; neighbours 5 U at 2.91–3.15 Å
Se ×4; neighbours 5 U at 2.98–3.06 Å
Se ×4; neighbours 6 U at 2.91–3.81 Å
Volume 198.0 Å³ per formula unit, formation energy -13.22 eV per formula unit

---

USe3
Space group P2_1/m (No. 11), 8 atoms in the conventional cell
Cell: a = 5.638 Å, b = 4.049 Å, c = 9.485 Å, β = 97.52 °
U ×2; neighbours 8 Se at 2.89–2.95 Å
Se ×2; neighbours 1 Se at 2.35 Å, 2 U at 2.90 Å
Se ×2; neighbours 4 U at 2.89–2.95 Å
Se ×2; neighbours 1 Se at 2.35 Å, 2 U at 2.89 Å
Volume 107.3 Å³ per formula unit, formation energy -5.00 eV per formula unit

---

U11Se20
Space group P4nc (No. 104), 62 atoms in the conventional cell
Cell: a = 15.146 Å, c = 6.685 Å
U ×2; neighbours 8 Se at 2.91–2.96 Å
U ×8; neighbours 8 Se at 2.88–3.19 Å
U ×8; neighbours 8 Se at 2.87–3.14 Å
U ×4; neighbours 8 Se at 2.91–2.99 Å
Se ×8; neighbours 4 U at 2.87–2.89 Å
Se ×8; neighbours 5 U at 2.91–3.19 Å
Se ×8; neighbours 5 U at 2.92–3.14 Å
Se ×8; neighbours 4 U at 2.91–3.04 Å
Se ×8; neighbours 4 U at 2.89–3.04 Å
Volume 766.8 Å³ per formula unit, formation energy -50.13 eV per formula unit

---

Crystal structures (±4 kJ/mol per atom)

### USe2
Space group Pnma (No. 62), 12 atoms in the conventional cell
Cell: a = 7.432 Å, b = 4.213 Å, c = 8.924 Å
U ×4 at 0.7530 0.2500 0.1290; neighbours 9 Se at 2.84–3.22 Å
Se ×4 at 0.0332 0.2500 0.6635; neighbours 5 U at 3.01–3.22 Å
Se ×4 at 0.6392 0.2500 0.4324; neighbours 4 U at 2.84–2.92 Å
Volume 69.9 Å³ per formula unit, formation energy -451 kJ/mol

### U11Se20
Space group P4 (No. 75), 31 atoms in the conventional cell
Cell: a = 10.710 Å, c = 6.686 Å
U ×4 at 0.8385 0.6486 0.2500; neighbours 8 Se at 2.88–3.20 Å
U ×4 at 0.8430 0.3489 0.7500; neighbours 8 Se at 2.87–3.14 Å
U ×1 at 0.5000 0.5000 0.6411; neighbours 8 Se at 2.91–2.96 Å
U ×1 at 0.0000 0.0000 0.8603; neighbours 8 Se at 2.91–2.98 Å
U ×1 at 0.0000 0.0000 0.3600; neighbours 8 Se at 2.92–2.97 Å
Se ×4 at 0.2910 0.5883 0.3891; neighbours 4 U at 2.89–3.04 Å
Se ×4 at 0.2888 0.4120 0.8751; neighbours 4 U at 2.91–3.04 Å
Se ×4 at 0.2086 0.9135 0.6170; neighbours 5 U at 2.91–3.14 Å
Se ×4 at 0.2093 0.0880 0.1184; neighbours 5 U at 2.92–3.20 Å
Se ×2 at 0.0000 0.5000 0.5003; neighbours 4 U at 2.87–2.89 Å
Se ×2 at 0.0000 0.5000 0.0019; neighbours 4 U at 2.88 Å
Volume 766.8 Å³ per formula unit, formation energy -4837 kJ/mol
Same arrangement of atoms: U11S20

### USe2
Space group P-62m (No. 189), 9 atoms in the conventional cell
Cell: a = 7.621 Å, c = 4.138 Å
U ×1 at 0.0000 0.0000 0.0000; neighbours 9 Se at 2.87–3.06 Å
U ×2 at 0.6667 0.3333 0.5000; neighbours 9 Se at 2.86–3.11 Å
Se ×3 at 0.0000 0.5989 0.0000; neighbours 5 U at 3.06–3.11 Å
Se ×3 at 0.2603 0.0000 0.5000; neighbours 4 U at 2.86 Å
Volume 69.4 Å³ per formula unit, formation energy -451 kJ/mol
Same arrangement of atoms: BaCl2, US2, BaI2

### VU8Se17
Space group C2/m (No. 12), 52 atoms in the conventional cell
Cell: a = 13.855 Å, b = 8.768 Å, c = 10.867 Å, β = 101.45 °
U ×8 at 0.0598 0.7570 0.7036; neighbours 8 Se at 2.88–3.07 Å
U ×4 at 0.7033 0.5000 0.4577; neighbours 8 Se at 2.86–2.94 Å
U ×4 at 0.1810 0.5000 0.0181; neighbours 8 Se at 2.82–3.10 Å
V ×2 at 0.0000 0.0000 0.0000; neighbours 6 Se at 2.45–2.55 Å
Se ×8 at 0.1270 0.6939 0.4659; neighbours 4 U at 2.89–2.97 Å
Se ×8 at 0.1344 0.8109 0.9731; neighbours 1 V at 2.55 Å, 3 U at 2.82–3.03 Å
Se ×4 at 0.7117 0.5000 0.7228; neighbours 4 U at 2.86–2.97 Å
Se ×4 at 0.5592 0.5000 0.2281; neighbours 1 V at 2.45 Å, 3 U at 2.87 Å
Se ×4 at 0.8017 0.5000 0.2454; neighbours 4 U at 2.90–2.94 Å
Se ×4 at 0.0204 0.5000 0.1677; neighbours 4 U at 2.98–3.10 Å
Se ×2 at 0.5000 0.5000 0.5000; neighbours 6 U at 2.94–3.07 Å
Volume 646.9 Å³ per formula unit, formation energy -3849 kJ/mol

### VUSe3
Space group Pnma (No. 62), 20 atoms in the conventional cell
Cell: a = 7.277 Å, b = 9.390 Å, c = 6.391 Å
U ×4 at 0.6203 0.2500 0.5566; neighbours 9 Se at 2.81–3.94 Å
V ×4 at 0.0000 0.5000 0.5000; neighbours 6 Se at 2.54–2.61 Å
Se ×8 at 0.6792 0.9405 0.3410; neighbours 2 V at 2.60 Å, 3 U at 2.89–3.24 Å
Se ×4 at 0.9631 0.2500 0.3538; neighbours 2 V at 2.54 Å, 3 U at 2.81–3.94 Å
Volume 109.2 Å³ per formula unit, formation energy -630 kJ/mol

### VSe2
Space group P-3m1 (No. 164), 3 atoms in the conventional cell
Cell: a = 3.320 Å, c = 6.081 Å
V ×1 at 0.0000 0.0000 0.0000; neighbours 6 Se at 2.48 Å
Se ×2 at 0.6667 0.3333 0.7418; neighbours 3 V at 2.48 Å
Volume 58.0 Å³ per formula unit, formation energy -229 kJ/mol

### V3Se4
Space group C2/m (No. 12), 14 atoms in the conventional cell
Cell: a = 13.199 Å, b = 3.403 Å, c = 6.137 Å, β = 115.54 °
V ×4 at 0.2438 0.5000 0.1831; neighbours 6 Se at 2.44–2.69 Å
V ×2 at 0.0000 0.0000 0.5000; neighbours 6 Se at 2.51–2.56 Å
Se ×4 at 0.3593 0.0000 0.5217; neighbours 5 V at 2.56–2.69 Å
Se ×4 at 0.3931 0.5000 0.0487; neighbours 4 V at 2.44–2.51 Å
Volume 124.3 Å³ per formula unit, formation energy -621 kJ/mol

### V5Se4
Space group I4/m (No. 87), 18 atoms in the conventional cell
Cell: a = 9.271 Å, c = 3.348 Å
V ×2 at 0.0000 0.0000 0.0000; neighbours 4 Se at 2.63 Å, 8 V at 2.69 Å
V ×8 at 0.8798 0.8068 0.5000; neighbours 5 Se at 2.47–2.53 Å, 2 V at 2.69 Å
Se ×8 at 0.7772 0.5613 0.5000; neighbours 6 V at 2.47–2.63 Å
Volume 143.9 Å³ per formula unit, formation energy -687 kJ/mol
Same arrangement of atoms: Ti5Se4, Nb5Se4, V5S4